Polymorphs of BaGe3 (computed, ±7 meV/atom)

1) I4/mmm, 95.6 Å³ per formula unit, relative energy 53 meV/atom
   Ba: 12 Ge at 3.44–3.63 Å, 5 Ba at 4.00–4.42 Å
   Ba: 12 Ge at 3.41–3.43 Å, 4 Ba at 4.00 Å
   Ge: 5 Ge at 2.50–2.79 Å, 4 Ba at 3.41–3.44 Å
   Ge: 5 Ge at 2.53–2.81 Å, 4 Ba at 3.43–3.63 Å
2) P6_3/mmc, 99.3 Å³ per formula unit, relative energy 0 meV/atom
   Ba: 12 Ge at 3.43–3.46 Å, 8 Ba at 4.64–4.97 Å
   Ge: 2 Ge at 2.62 Å, 4 Ba at 3.43–3.46 Å